# A3XCl6 (Fm-3m), distance from A to its nearest neighbours in Å (calculated, machine-learned potential)

| A \ X | Al | Ga | Tl |
| --- | --- | --- | --- |
| K | 2.87 |  | 2.87 |
| Rb | 3.00 | 3.00 |  |
| Cs | 3.17 | 3.16 | 3.15 |


# A3GaX6 (Fm-3m), formation energy in eV/atom (±0.03 eV/atom)

| A \ X | F | Cl | Br |
| --- | --- | --- | --- |
| K | -3.058 |  | -1.494 |
| Rb | -3.052 | -1.895 | -1.531 |
| Cs | -3.064 | -1.944 |  |


# A3TlX6 (Fm-3m), lattice parameter a in Å (±0.7%)

| A \ X | F | Cl | I |
| --- | --- | --- | --- |
| K | 9.15 | 10.82 |  |
| Rb | 9.43 |  | 12.53 |
| Cs | 9.77 | 11.40 | 12.81 |


# CsAX3 (P6_3/mmc), formation energy in kJ/mol (±3 kJ/mol per atom)

| A \ X | Cl | Br | I |
| --- | --- | --- | --- |
| Ti | -992 | -817 | -618 |
| V | -956 | -779 |  |
| Mn |  | -813 | -623 |
| Ni | -796 | -630 |  |